## Crystal structures (calculated, machine-learned potential, ±0.03 eV/atom)

Sr4MgTb2Ru2O12
Space group P1 (No. 1), 21 atoms in the conventional cell
Cell: a = 5.735 Å, b = 6.102 Å, c = 8.219 Å, α = 90.52 °, β = 90.25 °, γ = 92.07 °
Sr ×1 at 0.4999 0.9997 0.2392
Sr ×1 at 0.0397 0.5192 0.2661
Sr ×1 at 0.1113 0.4113 0.7378
Sr ×1 at 0.4083 0.9714 0.7513
Tb ×1 at 0.5321 0.4848 0.0139
Tb ×1 at 0.9897 0.0187 0.4791
Mg ×1 at 0.8211 0.7518 0.7661
Ru ×1 at 0.9848 0.0078 0.0019
Ru ×1 at 0.5154 0.5150 0.5014
O ×1 at 0.8146 0.2684 0.0632
O ×1 at 0.3032 0.2393 0.4908
O ×1 at 0.1223 0.7214 0.9245
O ×1 at 0.6933 0.7956 0.5349
O ×1 at 0.2816 0.2005 0.0003
O ×1 at 0.7786 0.3238 0.4603
O ×1 at 0.6709 0.8364 0.9762
O ×1 at 0.2201 0.7043 0.5411
O ×1 at 0.4737 0.5776 0.2645
O ×1 at 0.0336 0.9243 0.2292
O ×1 at 0.5768 0.4922 0.7455
O ×1 at 0.9622 0.0488 0.7549
Volume 287.4 Å³ per formula unit, formation energy -2.576 eV/atom

Sr4MgY2Ru2O12
Space group P1 (No. 1), 21 atoms in the conventional cell
Cell: a = 5.757 Å, b = 5.978 Å, c = 8.235 Å, α = 87.27 °, β = 88.36 °, γ = 88.07 °
Sr ×1 at 0.5111 0.4503 0.7388
Sr ×1 at 0.9948 0.9331 0.7419
Sr ×1 at 0.0440 0.1163 0.3037
Sr ×1 at 0.4512 0.5544 0.2442
Y ×1 at 0.5140 0.0026 0.5021
Y ×1 at 0.9906 0.4351 0.9806
Mg ×1 at 0.8632 0.8246 0.1184
Ru ×1 at 0.4759 0.9870 0.9962
Ru ×1 at 0.0027 0.5183 0.5019
O ×1 at 0.9221 0.5227 0.2527
O ×1 at 0.5915 0.9528 0.2342
O ×1 at 0.0822 0.5092 0.7341
O ×1 at 0.4193 0.0209 0.7696
O ×1 at 0.8060 0.2350 0.5403
O ×1 at 0.6802 0.6888 0.9592
O ×1 at 0.2038 0.7919 0.4680
O ×1 at 0.3071 0.2655 0.0572
O ×1 at 0.1854 0.8070 0.0445
O ×1 at 0.2863 0.3160 0.4663
O ×1 at 0.7880 0.1421 0.9687
O ×1 at 0.7350 0.7078 0.5493
Volume 282.8 Å³ per formula unit, formation energy -2.635 eV/atom

Sr4MgY2Ru2O12
Space group P1 (No. 1), 21 atoms in the conventional cell
Cell: a = 5.651 Å, b = 6.083 Å, c = 8.205 Å, α = 88.54 °, β = 87.51 °, γ = 88.31 °
Sr ×1 at 0.4822 0.4233 0.2465
Sr ×1 at 0.0650 0.0844 0.2870
Sr ×1 at 0.9889 0.9920 0.7348
Sr ×1 at 0.4976 0.4870 0.7626
Y ×1 at 0.0186 0.5079 0.5141
Y ×1 at 0.4621 0.9799 0.9903
Mg ×1 at 0.8068 0.7626 0.2159
Ru ×1 at 0.9691 0.4851 0.9986
Ru ×1 at 0.5311 0.9899 0.4971
O ×1 at 0.4885 0.9274 0.7360
O ×1 at 0.0248 0.5703 0.7668
O ×1 at 0.5757 0.0270 0.2473
O ×1 at 0.9325 0.4559 0.2479
O ×1 at 0.3475 0.7261 0.4606
O ×1 at 0.6541 0.6621 0.0221
O ×1 at 0.7336 0.2481 0.5380
O ×1 at 0.2635 0.2952 0.0033
O ×1 at 0.7840 0.2363 0.9510
O ×1 at 0.2591 0.2160 0.5151
O ×1 at 0.1114 0.7930 0.0636
O ×1 at 0.8373 0.8184 0.4592
Volume 281.6 Å³ per formula unit, formation energy -2.617 eV/atom

MgSO4
Space group Cmcm (No. 63), 24 atoms in the conventional cell
Cell: a = 5.152 Å, b = 7.857 Å, c = 6.432 Å
Mg ×4 at 0.0000 0.0000 0.0000
S ×4 at 0.5000 0.1486 0.7500
O ×8 at 0.2653 0.0375 0.7500
O ×8 at 0.5000 0.2503 0.9378
Volume 65.1 Å³ per formula unit, formation energy -2.257 eV/atom

Mg3SO9
Space group P1 (No. 1), 13 atoms in the conventional cell
Cell: a = 4.357 Å, b = 6.916 Å, c = 7.046 Å, α = 119.11 °, β = 98.42 °, γ = 98.38 °
Mg ×1 at 0.8345 0.7379 0.2366
Mg ×1 at 0.8917 0.6564 0.7523
Mg ×1 at 0.5703 0.1113 0.7416
S ×1 at 0.3720 0.0553 0.1885
O ×1 at 0.4861 0.9848 0.9543
O ×1 at 0.7401 0.6637 0.4722
O ×1 at 0.7507 0.4275 0.9881
O ×1 at 0.0411 0.8959 0.0870
O ×1 at 0.5586 0.9631 0.3032
O ×1 at 0.1339 0.9680 0.5475
O ×1 at 0.8976 0.9049 0.6436
O ×1 at 0.7966 0.3816 0.7602
O ×1 at 0.4112 0.7338 0.8090
Volume 177.6 Å³ per formula unit, formation energy -1.425 eV/atom

MgSO11
Space group P2_12_12_1 (No. 19), 52 atoms in the conventional cell
Cell: a = 4.032 Å, b = 12.229 Å, c = 16.015 Å
Mg ×4 at 0.7270 0.7383 0.1224
S ×4 at 0.4586 0.5639 0.9958
O ×4 at 0.6762 0.6859 0.7775
O ×4 at 0.7487 0.4073 0.7515
O ×4 at 0.2336 0.7420 0.1545
O ×4 at 0.5430 0.2367 0.1063
O ×4 at 0.2630 0.4649 0.0153
O ×4 at 0.2522 0.6567 0.9709
O ×4 at 0.3622 0.6660 0.7722
O ×4 at 0.6639 0.5963 0.0665
O ×4 at 0.7871 0.2824 0.0802
O ×4 at 0.5049 0.5407 0.2666
O ×4 at 0.6462 0.5180 0.9255
Volume 197.4 Å³ per formula unit, formation energy -0.771 eV/atom